Relaxed crystal structures (computed, ±3 kJ/mol per atom)

### Ni5O4
Space group I4/m (No. 87), 18 atoms in the conventional cell
Cell: a = 6.456 Å, c = 4.090 Å
Ni ×8 at 0.2861 0.9076 0.5000; neighbours 5 O at 2.03–2.15 Å
Ni ×2 at 0.5000 0.5000 0.5000; neighbours 4 O at 2.03 Å
O ×8 at 0.7013 0.1002 0.0000; neighbours 6 Ni at 2.03–2.15 Å
Volume 85.2 Å³ per formula unit, formation energy -775 kJ/mol

---

### NiO2
Space group Cm (No. 8), 96 atoms in the conventional cell
Cell: a = 9.643 Å, b = 5.600 Å, c = 18.523 Å, β = 100.70 °
Ni ×4 at 0.3743 0.7542 0.8755; neighbours 6 O at 1.83–1.91 Å
Ni ×2 at 0.7469 0.0000 0.7484; neighbours 6 O at 1.83–1.92 Å
Ni ×2 at 0.1532 0.5000 0.4658; neighbours 4 O at 1.77–1.85 Å
Ni ×4 at 0.6278 0.7512 0.6234; neighbours 6 O at 1.84–1.88 Å
Ni ×2 at 0.0955 0.0000 0.7786; neighbours 4 O at 1.82–1.92 Å
Ni ×2 at 0.4020 0.5000 0.2179; neighbours 4 O at 1.78–1.87 Å
Ni ×4 at 0.8746 0.7497 0.3753; neighbours 6 O at 1.85–1.87 Å
Ni ×2 at 0.3512 0.0000 0.5340; neighbours 4 O at 1.77–1.87 Å
Ni ×4 at 0.1263 0.2458 0.1270; neighbours 6 O at 1.83–1.92 Å
Ni ×2 at 0.0957 0.5000 0.2831; neighbours 4 O at 1.77–1.86 Å
Ni ×2 at 0.4967 0.0000 1.0000; neighbours 6 O at 1.83–1.90 Å
Ni ×2 at 0.3468 0.5000 0.0295; neighbours 4 O at 1.82–1.93 Å
O ×4 at 0.5458 0.2236 0.9371; neighbours 2 Ni at 1.83 Å
O ×2 at 0.4314 0.0000 0.8229; neighbours 2 Ni at 1.83 Å
O ×2 at 0.3264 0.0000 0.9336; neighbours 3 Ni at 1.86 Å
O ×2 at 0.4228 0.5000 0.8164; neighbours 4 Ni at 1.91–1.92 Å
O ×4 at 0.3003 0.7187 0.6857; neighbours 2 Ni at 1.83–1.85 Å
O ×4 at 0.1996 0.7357 0.8115; neighbours 3 Ni at 1.83–1.87 Å
O ×2 at 0.1814 0.5000 0.5675; neighbours 3 Ni at 1.85 Å
O ×2 at 0.8186 0.0000 0.9297; neighbours 3 Ni at 1.82–1.88 Å
O ×2 at 0.5790 0.0000 0.6820; neighbours 3 Ni at 1.84–1.88 Å
O ×4 at 0.5524 0.7442 0.4334; neighbours 2 Ni at 1.77–1.85 Å
O ×2 at 0.1848 0.0000 0.5700; neighbours 3 Ni at 1.85 Å
O ×4 at 0.4512 0.7422 0.5652; neighbours 2 Ni at 1.77–1.84 Å
O ×2 at 0.4287 0.5000 0.3195; neighbours 3 Ni at 1.85–1.87 Å
O ×2 at 0.0735 0.0000 0.6787; neighbours 3 Ni at 1.82–1.87 Å
O ×2 at 0.3214 0.5000 0.4311; neighbours 3 Ni at 1.85–1.87 Å
O ×2 at 0.9278 0.5000 0.3193; neighbours 3 Ni at 1.86 Å
O ×4 at 0.8026 0.7421 0.1848; neighbours 2 Ni at 1.78–1.83 Å
O ×4 at 0.1963 0.2451 0.3171; neighbours 2 Ni at 1.77–1.85 Å
O ×2 at 0.6781 0.5000 0.0727; neighbours 2 Ni at 1.83 Å
O ×2 at 0.3205 0.0000 0.4312; neighbours 3 Ni at 1.87 Å
O ×2 at 0.0699 0.0000 0.1813; neighbours 3 Ni at 1.84–1.87 Å
O ×2 at 0.1726 0.5000 0.0661; neighbours 4 Ni at 1.90–1.93 Å
O ×4 at 0.9494 0.7344 0.0636; neighbours 3 Ni at 1.83–1.89 Å
O ×2 at 0.0711 0.5000 0.1820; neighbours 3 Ni at 1.84–1.88 Å
Volume 30.7 Å³ per formula unit, formation energy -143 kJ/mol

---

### NiO2
Space group P-3m1 (No. 164), 3 atoms in the conventional cell
Cell: a = 2.786 Å, c = 4.361 Å
Ni ×1 at 0.0000 0.0000 0.5000; neighbours 6 O at 1.87 Å
O ×2 at 0.6667 0.3333 0.7167; neighbours 3 Ni at 1.87 Å
Volume 29.3 Å³ per formula unit, formation energy -232 kJ/mol
Same arrangement of atoms: CoI2, TiCl2, CoO2, TiI2

---

### NiO2
Space group Pnma (No. 62), 24 atoms in the conventional cell
Cell: a = 8.227 Å, b = 2.797 Å, c = 9.779 Å
Ni ×4 at 0.9525 0.2500 0.3826; neighbours 6 O at 1.85–1.88 Å
Ni ×4 at 0.9065 0.2500 0.9040; neighbours 6 O at 1.84–1.92 Å
O ×4 at 0.1178 0.2500 0.9696; neighbours 3 Ni at 1.85–1.88 Å
O ×4 at 0.5925 0.7500 0.0674; neighbours 3 Ni at 1.85–1.88 Å
O ×4 at 0.1862 0.2500 0.6617; neighbours 3 Ni at 1.86–1.92 Å
O ×4 at 0.4370 0.7500 0.7150; neighbours 3 Ni at 1.84–1.87 Å
Volume 28.1 Å³ per formula unit, formation energy -213 kJ/mol

---

### Ni3O4
Space group C2/m (No. 12), 28 atoms in the conventional cell
Cell: a = 18.996 Å, b = 2.828 Å, c = 5.045 Å, β = 93.26 °
Ni ×2 at 0.5000 0.5000 0.5000; neighbours 6 O at 1.86 Å
Ni ×4 at 0.6262 0.0000 0.3737; neighbours 6 O at 2.00–2.07 Å
Ni ×4 at 0.7564 0.5000 0.2490; neighbours 6 O at 1.90–2.05 Å
Ni ×2 at 0.0000 0.5000 0.0000; neighbours 6 O at 2.05 Å
O ×4 at 0.8083 0.0000 0.4401; neighbours 5 Ni at 1.95–2.07 Å
O ×4 at 0.9476 0.5000 0.3447; neighbours 4 Ni at 1.87–2.05 Å
O ×4 at 0.5579 0.5000 0.2143; neighbours 5 Ni at 1.86–2.06 Å
O ×4 at 0.6996 0.0000 0.1047; neighbours 4 Ni at 1.90–2.01 Å
Volume 67.6 Å³ per formula unit, formation energy -718 kJ/mol

---

### NiO2
Space group P3m1 (No. 156), 36 atoms in the conventional cell
Cell: a = 5.551 Å, c = 13.645 Å
Ni ×3 at 0.3297 0.1649 0.1689; neighbours 6 O at 1.83–1.90 Å
Ni ×3 at 0.5002 0.4998 0.4999; neighbours 6 O at 1.86 Å
Ni ×1 at 0.6667 0.3333 0.3340; neighbours 6 O at 1.86 Å
Ni ×1 at 0.3333 0.6667 0.6655; neighbours 6 O at 1.86 Å
Ni ×3 at 0.6664 0.8332 0.8315; neighbours 6 O at 1.86 Å
Ni ×1 at 0.6667 0.3333 0.9538; neighbours 4 O at 1.83–1.94 Å
O ×3 at 0.6972 0.8486 0.0945; neighbours 2 Ni at 1.83 Å
O ×1 at 0.0000 0.0000 0.2395; neighbours 3 Ni at 1.86 Å
O ×3 at 0.3673 0.1837 0.4215; neighbours 3 Ni at 1.86 Å
O ×3 at 0.5165 0.4835 0.2476; neighbours 3 Ni at 1.86 Å
O ×1 at 0.6667 0.3333 0.0960; neighbours 4 Ni at 1.90–1.94 Å
O ×1 at 0.6667 0.3333 0.5702; neighbours 3 Ni at 1.87 Å
O ×3 at 0.0331 0.5166 0.7527; neighbours 3 Ni at 1.87 Å
O ×3 at 0.1839 0.8161 0.5788; neighbours 3 Ni at 1.86 Å
O ×1 at 0.3333 0.6667 0.4297; neighbours 3 Ni at 1.87 Å
O ×1 at 0.3333 0.6667 0.9014; neighbours 3 Ni at 1.86 Å
O ×3 at 0.8444 0.1556 0.9061; neighbours 3 Ni at 1.83–1.86 Å
O ×1 at 0.0000 0.0000 0.7616; neighbours 3 Ni at 1.87 Å
Volume 30.3 Å³ per formula unit, formation energy -206 kJ/mol


### NiO2
Space group C2/m (No. 12), 6 atoms in the conventional cell
Cell: a = 4.825 Å, b = 2.786 Å, c = 4.661 Å, β = 109.90 °
Ni ×2 at 0.0000 0.0000 0.0000; neighbours 6 O at 1.87 Å
O ×4 at 0.2625 0.0000 0.7844; neighbours 3 Ni at 1.87 Å
Volume 29.5 Å³ per formula unit, formation energy -232 kJ/mol

### Ni3O4
Space group Cmmm (No. 65), 14 atoms in the conventional cell
Cell: a = 5.894 Å, b = 8.177 Å, c = 2.845 Å
Ni ×4 at 0.7500 0.2500 0.5000; neighbours 6 O at 2.06 Å
Ni ×2 at 0.5000 0.0000 0.0000; neighbours 6 O at 1.86–1.88 Å
O ×4 at 0.7912 0.5000 0.5000; neighbours 4 Ni at 1.88–2.06 Å
O ×4 at 0.0000 0.7274 0.0000; neighbours 5 Ni at 1.86–2.06 Å
Volume 68.6 Å³ per formula unit, formation energy -746 kJ/mol

### Ni5O6
Space group C2/m (No. 12), 22 atoms in the conventional cell
Cell: a = 5.082 Å, b = 8.610 Å, c = 5.071 Å, β = 110.78 °
Ni ×2 at 0.5000 0.5000 0.0000; neighbours 6 O at 2.00–2.06 Å
Ni ×4 at 0.5000 0.8395 0.0000; neighbours 6 O at 1.87–2.15 Å
Ni ×4 at 0.5000 0.6683 0.5000; neighbours 6 O at 2.02–2.12 Å
O ×8 at 0.2780 0.3153 0.7675; neighbours 5 Ni at 1.87–2.15 Å
O ×4 at 0.7573 0.5000 0.7791; neighbours 5 Ni at 1.93–2.12 Å
Volume 103.7 Å³ per formula unit, formation energy -1182 kJ/mol